ASe in Fm-3m (No. 225): A = Mg, Ca, Sr and Ba (computed, machine-learned potential, ±0.03 eV/atom)

compound,a (Å),A–Se distance (Å),formation energy (eV/atom)
MgSe,5.432,2.72,-1.522
CaSe,5.904,2.95,-2.314
SrSe,6.217,3.11,-2.381
BaSe,6.571,3.29,-2.394